# Relaxed crystal structure (computed, machine-learned potential, ±0.7 kcal/mol per atom)

Cs2KAuCl6
Space group Fm-3m (No. 225), 40 atoms in the conventional cell
Cell: a = 10.747 Å
Cs ×8 at 0.7500 0.7500 0.2500; neighbours 12 Cl at 3.81 Å
K ×4 at 0.0000 0.0000 0.0000; neighbours 6 Cl at 2.92 Å
Au ×4 at 0.5000 0.0000 0.0000; neighbours 6 Cl at 2.46 Å
Cl ×24 at 0.7287 0.0000 0.0000; neighbours 1 Au at 2.46 Å, 1 K at 2.92 Å, 4 Cs at 3.81 Å
Volume 310.3 Å³ per formula unit, formation energy −333 kcal/mol